Relaxed crystal structure (calculated, from a machine-learned potential, ±0.03 eV per atom)

Rb7Fe4Te8
Space group C2/c (No. 15), 76 atoms in the conventional cell
Cell: a = 20.048 Å, b = 8.915 Å, c = 17.594 Å, β = 117.94 °
Rb ×4 at 0.0000 0.2431 0.7500; neighbours 8 Te at 3.66–3.99 Å, 4 Fe at 3.71–3.74 Å, 4 Rb at 4.21–4.29 Å
Rb ×8 at 0.9957 0.2449 0.5082; neighbours 8 Te at 3.59–4.30 Å, 2 Fe at 3.82–3.91 Å, 5 Rb at 4.21–4.57 Å
Rb ×8 at 0.2565 0.7572 0.8850; neighbours 7 Te at 3.54–4.14 Å, 2 Fe at 3.79–3.84 Å, 5 Rb at 4.18–4.61 Å
Rb ×8 at 0.2588 0.7729 0.6379; neighbours 5 Te at 3.55–4.04 Å, 6 Rb at 4.29–4.72 Å
Fe ×8 at 0.0577 0.6302 0.8379; neighbours 4 Te at 2.55–2.66 Å, 3 Fe at 2.85–2.86 Å, 3 Rb at 3.74–3.91 Å
Fe ×8 at 0.0558 0.8577 0.7233; neighbours 4 Te at 2.56–2.66 Å, 3 Fe at 2.80–2.86 Å, 3 Rb at 3.71–3.82 Å
Te ×8 at 0.0863 0.5736 0.7073; neighbours 3 Fe at 2.65 Å, 5 Rb at 3.67–4.27 Å
Te ×8 at 0.0880 0.9149 0.8854; neighbours 3 Fe at 2.65 Å, 5 Rb at 3.66–4.23 Å
Te ×8 at 0.1416 0.5415 0.4615; neighbours 1 Fe at 2.55 Å, 7 Rb at 3.55–4.30 Å
Te ×8 at 0.3618 0.5251 0.8173; neighbours 1 Fe at 2.56 Å, 7 Rb at 3.54–4.01 Å
Volume 694.5 Å³ per formula unit, formation energy -14.71 eV per formula unit